# Relaxed crystal structures (calculated, from a machine-learned potential, ±0.05 eV/atom)

### W4Re
Space group Fmmm (No. 69), 20 atoms in the conventional cell
Cell: a = 3.145 Å, b = 4.455 Å, c = 22.239 Å
Re ×4 at 0.5000 0.5000 0.5000
W ×8 at 0.0000 0.0000 0.9012
W ×8 at 0.5000 0.0000 0.8004
Volume 77.9 Å³ per formula unit, formation energy 0.046 eV/atom

### Ta3Pd
Space group I4/mmm (No. 139), 8 atoms in the conventional cell
Cell: a = 3.984 Å, c = 8.629 Å
Ta ×4 at 0.5000 0.0000 0.7500
Ta ×2 at 0.0000 0.0000 0.5000
Pd ×2 at 0.0000 0.0000 0.0000
Volume 68.5 Å³ per formula unit, formation energy -0.055 eV/atom
Same arrangement of atoms: Pr3Ag, Hf3Hg, Lu3Si, Tb3Pb

### AgAlW2O8
Space group P-1 (No. 2), 12 atoms in the conventional cell
Cell: a = 4.969 Å, b = 5.590 Å, c = 5.698 Å, α = 112.45 °, β = 110.18 °, γ = 92.93 °
Al ×1 at 0.0000 0.5000 0.0000
Ag ×1 at 0.5000 0.0000 0.0000
W ×2 at 0.7447 0.8060 0.5039
O ×2 at 0.7778 0.5503 0.2118
O ×2 at 0.7625 0.6661 0.7424
O ×2 at 0.8715 0.0355 0.3119
O ×2 at 0.6776 0.1863 0.7078
Volume 134.2 Å³ per formula unit, formation energy -2.087 eV/atom

### TiSn9O20
Space group C2/m (No. 12), 60 atoms in the conventional cell
Cell: a = 14.282 Å, b = 6.657 Å, c = 7.373 Å, β = 92.46 °
Ti ×2 at 0.0000 0.0000 0.5000
Sn ×2 at 0.5000 0.5000 0.0000
Sn ×4 at 0.8022 0.0000 0.3011
Sn ×4 at 0.6008 0.0000 0.0988
Sn ×4 at 0.9011 0.5000 0.4020
Sn ×4 at 0.8006 0.0000 0.7986
O ×4 at 0.0000 0.2991 0.5000
O ×8 at 0.6009 0.6946 0.0954
O ×4 at 0.6619 0.0000 0.3550
O ×4 at 0.9433 0.0000 0.2528
O ×4 at 0.6332 0.5000 0.4428
O ×4 at 0.7401 0.0000 0.0446
O ×4 at 0.5382 0.0000 0.8434
O ×8 at 0.8001 0.3056 0.3023
Volume 350.2 Å³ per formula unit, formation energy -2.116 eV/atom